Cu2LS3 in Cc (No. 9): L = Si, Ge and Sn (calculated, ±3 kJ/mol per atom)

compound  a (Å)  b (Å)   c (Å)  β (°)  formation energy from the elements (kJ/mol)
Cu2SiS3   6.304  11.175  6.255  107.7  -356
Cu2GeS3   6.408  11.253  6.397  108.5  -268
Cu2SnS3   6.621  11.485  6.643  109.5  -270

---

CuMS2 in I-42d (No. 122): M = Al, Ga and Tl

compound  a (Å)  c (Å)   M–S distance (Å)  energy of formation (kJ/mol)
CuAlS2    5.310  10.416  2.25              -407
CuGaS2    5.330  10.472  2.28              -301
CuTlS2    5.567  11.178  2.53              -124

---

Cu2TS2 in P-3m1 (No. 164): T = Dy, Tm, Yb and Lu (±0.03 eV/atom)

compound,a (Å),c (Å),volume per formula unit (Å³),T–S distance (Å),energy of formation (eV/atom)
Cu2DyS2,3.882,6.420,83.8,2.78,−1.042
Cu2TmS2,3.907,6.405,84.7,2.78,−1.050
Cu2YbS2,3.918,6.440,85.6,2.79,−1.147
Cu2LuS2,3.889,6.207,81.3,2.74,−0.922

---

Relaxed crystal structures (±5 kJ/mol per atom)

Li6CuS4
Space group P4_2/nmc (No. 137), 22 atoms in the conventional cell, origin choice 2
Cell: a = 7.996 Å, c = 5.538 Å
Li ×8 at 0.5281 0.0281 0.2500
Li ×4 at 0.2500 0.2500 0.1916
Cu ×2 at 0.7500 0.2500 0.7500
S ×8 at 0.2500 0.0067 0.4454
Volume 177.1 Å³ per formula unit, formation energy -1296 kJ/mol

NaMnIO6
Space group P312 (No. 149), 9 atoms in the conventional cell
Cell: a = 4.999 Å, c = 5.074 Å
Na ×1 at 0.6667 0.3333 0.5000
Mn ×1 at 0.3333 0.6667 0.0000
I ×1 at 0.0000 0.0000 0.0000
O ×6 at 0.6703 0.9606 0.2064
Volume 109.8 Å³ per formula unit, formation energy -1031 kJ/mol

Ni3InN
Space group Pm-3m (No. 221), 5 atoms in the conventional cell
Cell: a = 3.840 Å
In ×1 at 0.5000 0.5000 0.5000
Ni ×3 at 0.0000 0.0000 0.5000
N ×1 at 0.0000 0.0000 0.0000
Volume 56.6 Å³ per formula unit, formation energy -88 kJ/mol

Mg2CoO4
Space group Fd-3m (No. 227), 56 atoms in the conventional cell, origin choice 2
Cell: a = 8.292 Å
Mg ×16 at 0.7500 0.2500 0.0000
Co ×8 at 0.6250 0.1250 0.6250
O ×32 at 0.7513 0.2513 0.7513
Volume 71.3 Å³ per formula unit, formation energy -1401 kJ/mol

AlP
Space group F-43m (No. 216), 8 atoms in the conventional cell
Cell: a = 5.454 Å
Al ×4 at 0.7500 0.7500 0.2500
P ×4 at 0.5000 0.5000 0.5000
Volume 40.6 Å³ per formula unit, formation energy -148 kJ/mol

AgSbTe6S16O6F30
Space group P-1 (No. 2), 60 atoms in the conventional cell
Cell: a = 10.239 Å, b = 10.633 Å, c = 10.737 Å, α = 81.76 °, β = 85.90 °, γ = 71.75 °
Ag ×1 at 0.5000 0.0000 0.5000
Sb ×1 at 0.0000 0.5000 0.0000
Te ×2 at 0.2286 0.1708 0.0363
Te ×2 at 0.0867 0.5706 0.6790
Te ×2 at 0.7567 0.3475 0.9319
S ×2 at 0.4839 0.6598 0.4254
S ×2 at 0.3782 0.8373 0.3261
S ×2 at 0.5041 0.7188 0.7212
S ×2 at 0.3964 0.2967 0.4508
S ×2 at 0.1779 0.0460 0.5063
S ×2 at 0.2027 0.9667 0.6912
S ×2 at 0.1819 0.8968 0.4022
S ×2 at 0.4099 0.9209 0.7239
O ×2 at 0.1143 0.5123 0.8480
O ×2 at 0.1463 0.3437 0.0694
O ×2 at 0.9198 0.3879 0.9218
F ×2 at 0.0709 0.1242 0.0694
F ×2 at 0.7162 0.4241 0.7694
F ×2 at 0.6846 0.0033 0.9867
F ×2 at 0.2179 0.7337 0.9051
F ×2 at 0.1520 0.8113 0.1261
F ×2 at 0.9107 0.5620 0.6820
F ×2 at 0.2732 0.1231 0.2029
F ×2 at 0.1537 0.3992 0.6406
F ×2 at 0.3944 0.2006 0.0021
F ×2 at 0.5985 0.3020 0.9376
F ×2 at 0.9821 0.2531 0.2967
F ×2 at 0.8066 0.7939 0.1321
F ×2 at 0.6551 0.5043 0.9888
F ×2 at 0.0696 0.6259 0.5099
F ×2 at 0.2603 0.5858 0.6624
Volume 1098.2 Å³ per formula unit, formation energy -8136 kJ/mol

---

Crystal structures of Cu2S (±0.5 kcal/mol)

A) Fm-3m, 42.7 Å³ per formula unit, relative energy 2.7 kcal/mol; a = 5.550 Å
   Cu: 4 S at 2.40 Å
   S: 8 Cu at 2.40 Å
B) P4_32_12, 44.2 Å³ per formula unit, relative energy 0.2 kcal/mol; a = 4.040 Å, c = 10.832 Å
   Cu: 3 S at 2.28–2.34 Å
   S: 6 Cu at 2.28–2.34 Å
C) C2/m, 62.6 Å³ per formula unit, relative energy 5.5 kcal/mol; a = 7.111 Å, b = 7.045 Å, c = 5.002 Å, β = 90.7 °
   Cu: 2 S at 2.19–2.22 Å
   S: 4 Cu at 2.19–2.22 Å
D) P2_1/c, 44.9 Å³ per formula unit, relative energy 0.0 kcal/mol; a = 15.210 Å, b = 11.796 Å, c = 13.357 Å, β = 116.0 °
   Cu: 2 to 4 S at 2.18–2.95 Å
   S: 6 to 7 Cu at 2.18–2.95 Å
E) P2_1, 46.1 Å³ per formula unit, relative energy 1.7 kcal/mol; a = 3.725 Å, b = 6.825 Å, c = 4.068 Å, β = 117.0 °
   Cu: 3 S at 2.23–2.42 Å
   S: 6 Cu at 2.23–2.42 Å
F) C2/c, 48.9 Å³ per formula unit, relative energy 3.2 kcal/mol; a = 3.981 Å, b = 6.847 Å, c = 7.177 Å, β = 90.6 °
   Cu: 2 to 3 S at 2.18–2.35 Å
   S: 5 Cu at 2.18–2.35 Å

---

Relaxed crystal structures (±3 kJ/mol per atom)

### CuPS2
Space group Cm (No. 8), 8 atoms in the conventional cell
Cell: a = 7.354 Å, b = 3.765 Å, c = 5.609 Å, β = 95.67 °
Cu ×2 at 0.3173 0.0000 0.5160; neighbours 4 S at 2.29–2.41 Å
P ×2 at 0.0344 0.0000 0.9944; neighbours 2 S at 2.01–2.08 Å
S ×2 at 0.3031 0.0000 0.1057; neighbours 1 P at 2.01 Å, 1 Cu at 2.29 Å
S ×2 at 0.0128 0.0000 0.6220; neighbours 1 P at 2.08 Å, 3 Cu at 2.37–2.41 Å
Volume 77.3 Å³ per formula unit, formation energy -31 kJ/mol

### Cu3PS4
Space group Pmn2_1 (No. 31), 16 atoms in the conventional cell
Cell: a = 7.232 Å, b = 6.299 Å, c = 6.053 Å
Cu ×4 at 0.7455 0.8219 0.9136; neighbours 4 S at 2.28–2.31 Å
Cu ×2 at 0.5000 0.6476 0.4025; neighbours 4 S at 2.30–2.35 Å
P ×2 at 0.0000 0.6765 0.4010; neighbours 4 S at 2.06 Å
S ×4 at 0.2344 0.8316 0.2887; neighbours 1 P at 2.07 Å, 3 Cu at 2.28–2.35 Å
S ×2 at 0.5000 0.6293 0.7817; neighbours 1 P at 2.06 Å, 3 Cu at 2.29 Å
S ×2 at 0.0000 0.6823 0.7411; neighbours 1 P at 2.06 Å, 3 Cu at 2.29 Å
Volume 137.9 Å³ per formula unit, formation energy -325 kJ/mol

### CuPS3
Space group P4_2/mnm (No. 136), 20 atoms in the conventional cell
Cell: a = 5.222 Å, c = 15.008 Å
Cu ×4 at 0.0000 0.5000 0.2500; neighbours 4 S at 2.30 Å
P ×4 at 0.5000 0.5000 0.4057; neighbours 4 S at 2.01–2.11 Å
S ×4 at 0.2880 0.7120 0.5000; neighbours 2 P at 2.11 Å
S ×8 at 0.2621 0.2621 0.3406; neighbours 1 P at 2.01 Å, 2 Cu at 2.30 Å
Volume 102.3 Å³ per formula unit, formation energy -158 kJ/mol

---

Average K voltages between lowest structures, 0 K (±0.14 V)

| composition without K | step | K per unit of it | voltage against K metal (V) |
| --- | --- | --- | --- |
| Cu7S4 | Cu7S4 to KCu7S4 | 0 to 1 | 2.33 |

---

CuJS2 in Pnma (No. 62): J = Dy, Ho, Er, Tm, Yb and Lu (±0.03 eV per atom)

CuDyS2: a 13.412 Å; b 3.964 Å; c 6.211 Å; volume per formula unit 82.6 Å³; formation energy -6.53 eV per formula unit. CuHoS2: a 13.350 Å; b 3.950 Å; c 6.201 Å; volume per formula unit 81.7 Å³; formation energy -6.55 eV per formula unit. CuErS2: a 13.295 Å; b 3.938 Å; c 6.190 Å; volume per formula unit 81.0 Å³; formation energy -6.57 eV per formula unit. CuTmS2: a 13.236 Å; b 3.923 Å; c 6.189 Å; volume per formula unit 80.3 Å³; formation energy -6.50 eV per formula unit. CuYbS2: a 13.164 Å; b 3.899 Å; c 6.194 Å; volume per formula unit 79.5 Å³; formation energy -5.82 eV per formula unit. CuLuS2: a 13.101 Å; b 3.882 Å; c 6.196 Å; volume per formula unit 78.8 Å³; formation energy -6.44 eV per formula unit.

---

Relaxed crystal structure (±3 kJ/mol per atom)

Li3CuS2
Space group Ia-3 (No. 206), 96 atoms in the conventional cell
Cell: a = 11.192 Å
Li ×48 at 0.8718 0.8752 0.1239
Cu ×16 at 0.6224 0.1224 0.3776
S ×24 at 0.0002 0.0000 0.2500
S ×8 at 0.7500 0.7500 0.2500
Volume 87.6 Å³ per formula unit, formation energy -707 kJ/mol

---

Crystal structures of Cu5Si4O14 (±4 kcal/mol)

a) P2_1/c, 258.1 Å³ per formula unit, energy above the lowest 1.3 kcal/mol
   Cu: 4 to 5 O at 1.83–2.24 Å
   Si: 4 O at 1.60–1.66 Å
   O: 0 to 2 Si at 1.60–1.66 Å, 0 to 3 Cu at 1.83–2.24 Å
b) P-1, 268.5 Å³ per formula unit, energy above the lowest 22.8 kcal/mol
   Cu: 4 O at 1.81–1.99 Å
   Si: 4 O at 1.57–1.66 Å
   O: 1 to 2 Si at 1.57–1.66 Å, 0 to 2 Cu at 1.81–1.99 Å
c) Pca2_1, 258.3 Å³ per formula unit, energy above the lowest 0.0 kcal/mol
   Cu: 4 to 5 O at 1.83–2.30 Å
   Si: 4 O at 1.60–1.66 Å
   O: 0 to 2 Si at 1.60–1.66 Å, 0 to 3 Cu at 1.83–2.30 Å